# Crystal structures (calculated, ±0.05 eV/atom)

### CaAs3
Space group P-1 (No. 2), 8 atoms in the conventional cell
Cell: a = 5.816 Å, b = 5.844 Å, c = 5.886 Å, α = 80.30 °, β = 69.78 °, γ = 76.22 °
Ca ×2 at 0.6554 0.6881 0.6177; neighbours 10 As at 3.00–3.64 Å, 3 Ca at 3.83–3.98 Å
As ×2 at 0.7820 0.0107 0.0161; neighbours 3 As at 2.44 Å, 3 Ca at 3.09–3.64 Å
As ×2 at 0.1846 0.8511 0.4084; neighbours 2 As at 2.45 Å, 4 Ca at 3.02–3.26 Å
As ×2 at 0.7762 0.5886 0.0842; neighbours 2 As at 2.44–2.47 Å, 3 Ca at 3.00–3.15 Å
Volume 90.7 Å³ per formula unit, formation energy -0.644 eV/atom

### C2H7N7O6
Space group P-1 (No. 2), 44 atoms in the conventional cell
Cell: a = 4.996 Å, b = 7.376 Å, c = 11.241 Å, α = 84.24 °, β = 84.02 °, γ = 80.68 °
H ×2 at 0.3632 0.4175 0.3681; neighbours 1 N at 1.01 Å
H ×2 at 0.3496 0.4193 0.2129; neighbours 1 N at 1.01 Å
H ×2 at 0.9720 0.1458 0.1557; neighbours 1 N at 1.01 Å
H ×2 at 0.0115 0.1350 0.3599; neighbours 1 N at 1.01 Å
H ×2 at 0.7525 0.2513 0.4520; neighbours 1 N at 1.01 Å
H ×2 at 0.7492 0.3588 0.0104; neighbours 1 N at 1.02 Å
H ×2 at 0.5911 0.1776 0.0314; neighbours 1 N at 1.02 Å
C ×2 at 0.6805 0.7875 0.2598; neighbours 3 N at 1.39–1.42 Å
C ×2 at 0.6893 0.2769 0.2754; neighbours 3 N at 1.32 Å
N ×2 at 0.7820 0.2181 0.1683; neighbours 1 H at 1.01 Å, 1 C at 1.33 Å, 1 N at 1.40 Å
N ×2 at 0.6315 0.2870 0.0707; neighbours 2 H at 1.02 Å, 1 N at 1.40 Å
N ×2 at 0.7871 0.7021 0.3673; neighbours 2 O at 1.23 Å, 1 C at 1.42 Å
N ×2 at 0.8251 0.7434 0.1498; neighbours 2 O at 1.23 Å, 1 C at 1.41 Å
N ×2 at 0.4358 0.9066 0.2657; neighbours 2 O at 1.24 Å, 1 C at 1.39 Å
N ×2 at 0.4532 0.3878 0.2864; neighbours 2 H at 1.01 Å, 1 C at 1.32 Å
N ×2 at 0.8359 0.2251 0.3687; neighbours 2 H at 1.01 Å, 1 C at 1.33 Å
O ×2 at 0.9800 0.5942 0.1484; neighbours 1 N at 1.24 Å
O ×2 at 0.7930 0.8520 0.0602; neighbours 1 N at 1.23 Å
O ×2 at 0.3117 0.9475 0.1745; neighbours 1 N at 1.24 Å
O ×2 at 0.6266 0.6597 0.4523; neighbours 1 N at 1.23 Å
O ×2 at 0.3505 0.9698 0.3632; neighbours 1 N at 1.24 Å
O ×2 at 0.0353 0.6738 0.3704; neighbours 1 N at 1.23 Å
Volume 202.5 Å³ per formula unit, formation energy -0.129 eV/atom

### Ba5In2Sb6
Space group Pbam (No. 55), 26 atoms in the conventional cell
Cell: a = 13.292 Å, b = 15.272 Å, c = 4.754 Å
Ba ×4 at 0.3279 0.0170 0.0000; neighbours 7 Sb at 3.50–3.76 Å, 2 In at 3.80 Å, 7 Ba at 4.20–4.94 Å
Ba ×4 at 0.5876 0.2482 0.0000; neighbours 6 Sb at 3.46–3.50 Å, 6 Ba at 4.02–4.94 Å, 4 In at 4.02–4.24 Å
Ba ×2 at 0.5000 0.5000 0.0000; neighbours 6 Sb at 3.49–3.53 Å, 6 Ba at 4.02–4.75 Å
In ×4 at 0.6732 0.7893 0.5000; neighbours 4 Sb at 2.85–3.07 Å, 6 Ba at 3.80–4.24 Å
Sb ×4 at 0.1572 0.0965 0.5000; neighbours 1 In at 2.85 Å, 6 Ba at 3.48–3.50 Å
Sb ×4 at 0.8372 0.1828 0.0000; neighbours 2 In at 2.88 Å, 4 Ba at 3.46–3.76 Å
Sb ×4 at 0.4857 0.9071 0.5000; neighbours 1 Sb at 2.86 Å, 1 In at 3.07 Å, 6 Ba at 3.50–3.62 Å
Volume 482.6 Å³ per formula unit, formation energy -1.011 eV/atom

### FeH4B12O24
Space group Pc (No. 7), 82 atoms in the conventional cell
Cell: a = 11.654 Å, b = 8.505 Å, c = 8.651 Å, β = 105.43 °
Fe ×2 at 0.0042 0.2502 0.0007; neighbours 6 O at 1.67–2.14 Å
B ×2 at 0.6764 0.3426 0.8140; neighbours 3 O at 1.36–1.40 Å
B ×2 at 0.2784 0.7604 0.6435; neighbours 4 O at 1.39–1.56 Å
B ×2 at 0.5172 0.1613 0.7817; neighbours 3 O at 1.34–1.40 Å
B ×2 at 0.4706 0.6366 0.7152; neighbours 3 O at 1.36–1.38 Å
B ×2 at 0.6305 0.1736 0.5893; neighbours 3 O at 1.35–1.39 Å
B ×2 at 0.3622 0.6635 0.9106; neighbours 3 O at 1.36–1.37 Å
B ×2 at 0.8569 0.5336 0.9323; neighbours 4 O at 1.41–1.54 Å
B ×2 at 0.1501 0.0325 0.5729; neighbours 4 O at 1.42–1.48 Å
B ×2 at 0.9878 0.5073 0.2462; neighbours 4 O at 1.41–1.50 Å
B ×2 at 0.0223 0.0086 0.2627; neighbours 4 O at 1.41–1.51 Å
B ×2 at 0.9142 0.2483 0.2873; neighbours 3 O at 1.35–1.41 Å
B ×2 at 0.0932 0.7488 0.2167; neighbours 3 O at 1.35–1.40 Å
H ×2 at 0.4165 0.1473 0.9270; neighbours 1 O at 0.97 Å
H ×2 at 0.5735 0.6090 0.5729; neighbours 1 O at 0.97 Å
H ×2 at 0.7117 0.1791 0.4205; neighbours 1 O at 0.97 Å
H ×2 at 0.2905 0.6938 0.0877; neighbours 1 O at 0.97 Å
O ×2 at 0.5869 0.2816 0.8693; neighbours 2 B at 1.36–1.40 Å
O ×2 at 0.3821 0.7126 0.6031; neighbours 2 B at 1.37–1.40 Å
O ×2 at 0.5439 0.1046 0.6465; neighbours 2 B at 1.37 Å
O ×2 at 0.4613 0.6110 0.8688; neighbours 2 B at 1.37 Å
O ×2 at 0.6959 0.2984 0.6724; neighbours 2 B at 1.36–1.39 Å
O ×2 at 0.2716 0.7348 0.7997; neighbours 2 B at 1.37–1.39 Å
O ×2 at 0.7613 0.4293 0.9265; neighbours 2 B at 1.40–1.41 Å
O ×2 at 0.2532 0.9336 0.5857; neighbours 2 B at 1.45–1.56 Å
O ×2 at 0.9618 0.4541 0.8986; neighbours 2 B at 1.47–1.49 Å, 1 Fe at 1.95 Å
O ×2 at 0.0504 0.9505 0.6117; neighbours 2 B at 1.47 Å, 1 Fe at 1.96 Å
O ×2 at 0.9939 0.3389 0.2278; neighbours 2 B at 1.41–1.45 Å, 1 Fe at 2.14 Å
O ×2 at 0.0131 0.8386 0.2747; neighbours 2 B at 1.40–1.46 Å, 1 Fe at 2.12 Å
O ×2 at 0.8932 0.5784 0.1110; neighbours 2 B at 1.50–1.54 Å
O ×2 at 0.1253 0.0625 0.3982; neighbours 2 B at 1.48–1.51 Å
O ×2 at 0.4257 0.1006 0.8290; neighbours 1 H at 0.97 Å, 1 B at 1.34 Å
O ×2 at 0.5728 0.5891 0.6829; neighbours 1 H at 0.97 Å, 1 B at 1.36 Å
O ×2 at 0.6547 0.1159 0.4558; neighbours 1 H at 0.97 Å, 1 B at 1.35 Å
O ×2 at 0.3573 0.6410 0.0641; neighbours 1 H at 0.97 Å, 1 B at 1.36 Å
O ×2 at 0.8334 0.6785 0.8489; neighbours 2 B at 1.35–1.42 Å
O ×2 at 0.1721 0.1806 0.6507; neighbours 2 B at 1.35–1.42 Å
O ×2 at 0.1653 0.2836 0.0206; neighbours 1 B at 1.50 Å, 1 Fe at 1.86 Å
O ×2 at 0.8601 0.7943 0.4699; neighbours 1 Fe at 1.67 Å
O ×2 at 0.0854 0.5885 0.2155; neighbours 2 B at 1.37–1.41 Å
O ×2 at 0.9230 0.0897 0.2876; neighbours 2 B at 1.35–1.41 Å
Volume 413.3 Å³ per formula unit, formation energy -2.035 eV/atom

### Sr3Mo2O7
Space group I4/mmm (No. 139), 24 atoms in the conventional cell
Cell: a = 3.940 Å, c = 20.560 Å
Sr ×4 at 0.0000 0.0000 0.3140; neighbours 9 O at 2.42–2.79 Å
Sr ×2 at 0.0000 0.0000 0.5000; neighbours 12 O at 2.79 Å
Mo ×4 at 0.0000 0.0000 0.0969; neighbours 6 O at 1.97–2.05 Å
O ×8 at 0.0000 0.5000 0.0965; neighbours 2 Mo at 1.97 Å, 4 Sr at 2.69–2.80 Å
O ×4 at 0.0000 0.0000 0.1965; neighbours 1 Mo at 2.05 Å, 5 Sr at 2.42–2.79 Å
O ×2 at 0.0000 0.0000 0.0000; neighbours 2 Mo at 1.99 Å, 4 Sr at 2.79 Å
Volume 159.5 Å³ per formula unit, formation energy -2.700 eV/atom

### MgCr4P4O16
Space group P1 (No. 1), 25 atoms in the conventional cell
Cell: a = 5.399 Å, b = 6.316 Å, c = 9.170 Å, α = 72.69 °, β = 83.51 °, γ = 78.25 °
Mg ×1 at 0.7983 0.1345 0.6129; neighbours 5 O at 2.01–2.25 Å
Cr ×1 at 0.7106 0.3254 0.9146; neighbours 6 O at 2.02–2.54 Å
Cr ×1 at 0.1451 0.5636 0.7146; neighbours 6 O at 1.92–2.18 Å
Cr ×1 at 0.8802 0.4547 0.2899; neighbours 6 O at 1.95–2.23 Å
Cr ×1 at 0.3504 0.6399 0.0859; neighbours 5 O at 1.95–2.37 Å
P ×1 at 0.8187 0.7862 0.9467; neighbours 4 O at 1.52–1.54 Å
P ×1 at 0.6865 0.6663 0.5770; neighbours 4 O at 1.50–1.59 Å
P ×1 at 0.3131 0.3372 0.4367; neighbours 4 O at 1.52–1.56 Å
P ×1 at 0.2179 0.1982 0.0547; neighbours 4 O at 1.48–1.55 Å
O ×1 at 0.6324 0.6526 0.9142; neighbours 1 P at 1.54 Å, 2 Cr at 2.02–2.06 Å
O ×1 at 0.0846 0.7067 0.8820; neighbours 1 P at 1.53 Å, 2 Cr at 1.97–2.37 Å
O ×1 at 0.7389 0.0356 0.8579; neighbours 1 P at 1.54 Å, 1 Cr at 2.02 Å, 1 Mg at 2.15 Å
O ×1 at 0.1777 0.2815 0.8803; neighbours 1 P at 1.55 Å, 2 Cr at 1.96–2.47 Å
O ×1 at 0.8190 0.4315 0.6833; neighbours 1 P at 1.59 Å, 2 Cr at 2.08–2.18 Å, 1 Mg at 2.18 Å
O ×1 at 0.8694 0.8165 0.5964; neighbours 1 P at 1.56 Å, 1 Mg at 2.01 Å, 1 Cr at 2.08 Å
O ×1 at 0.4207 0.7394 0.6385; neighbours 1 P at 1.51 Å, 1 Cr at 1.98 Å
O ×1 at 0.3272 0.3812 0.5890; neighbours 1 P at 1.52 Å, 1 Cr at 1.92 Å
O ×1 at 0.7038 0.6409 0.4182; neighbours 1 P at 1.50 Å, 1 Cr at 1.95 Å
O ×1 at 0.5881 0.2417 0.3974; neighbours 1 P at 1.53 Å, 1 Cr at 2.23 Å, 1 Mg at 2.25 Å
O ×1 at 0.0905 0.2068 0.4526; neighbours 1 P at 1.56 Å, 1 Mg at 2.06 Å, 1 Cr at 2.06 Å
O ×1 at 0.2058 0.5438 0.3030; neighbours 1 P at 1.56 Å, 2 Cr at 1.98–2.02 Å
O ×1 at 0.8154 0.7417 0.1191; neighbours 1 P at 1.52 Å, 1 Cr at 2.01 Å
O ×1 at 0.2844 0.9483 0.1021; neighbours 1 P at 1.48 Å, 1 Cr at 1.95 Å
O ×1 at 0.9727 0.2897 0.1369; neighbours 1 P at 1.54 Å, 2 Cr at 1.95–2.54 Å
O ×1 at 0.4318 0.3091 0.0837; neighbours 1 P at 1.55 Å, 2 Cr at 2.03–2.05 Å
Volume 291.8 Å³ per formula unit, formation energy -2.406 eV/atom

* * *

# Crystal structures (±0.03 eV/atom)

MgCo5FeO12
Space group Cm (No. 8), 38 atoms in the conventional cell
Cell: a = 4.831 Å, b = 8.368 Å, c = 9.347 Å, β = 99.97 °
Mg ×2 at 0.5858 0.5000 0.2553; neighbours 6 O at 2.09–2.12 Å
Fe ×2 at 0.4907 0.5000 0.9666; neighbours 6 O at 1.81–1.93 Å
Co ×4 at 0.0047 0.8324 0.5165; neighbours 6 O at 1.84–1.94 Å
Co ×4 at 0.9991 0.3334 0.9923; neighbours 6 O at 1.87–1.91 Å
Co ×2 at 0.0075 0.5000 0.5166; neighbours 6 O at 1.84–1.94 Å
O ×4 at 0.1339 0.8292 0.8847; neighbours 1 Fe at 1.81 Å, 2 Co at 1.87 Å
O ×4 at 0.8760 0.8424 0.0952; neighbours 2 Co at 1.91 Å, 1 Fe at 1.93 Å, 1 Mg at 2.12 Å
O ×4 at 0.2052 0.6666 0.6145; neighbours 3 Co at 1.84 Å
O ×4 at 0.7970 0.6618 0.4057; neighbours 3 Co at 1.89–1.94 Å, 1 Mg at 2.09 Å
O ×2 at 0.3115 0.5000 0.4058; neighbours 3 Co at 1.89–1.94 Å, 1 Mg at 2.09 Å
O ×2 at 0.1215 0.5000 0.8848; neighbours 1 Fe at 1.81 Å, 2 Co at 1.87 Å
O ×2 at 0.8487 0.5000 0.0953; neighbours 2 Co at 1.91 Å, 1 Fe at 1.93 Å, 1 Mg at 2.12 Å
O ×2 at 0.7051 0.5000 0.6152; neighbours 3 Co at 1.86 Å
Volume 186.1 Å³ per formula unit, formation energy -1.300 eV/atom

RhN5Cl3
Space group P-1 (No. 2), 36 atoms in the conventional cell
Cell: a = 5.422 Å, b = 8.323 Å, c = 15.434 Å, α = 90.17 °, β = 90.08 °, γ = 95.04 °
Rh ×2 at 0.3093 0.6846 0.3359; neighbours 4 N at 1.70–1.98 Å, 1 Cl at 3.04 Å
Rh ×2 at 0.1891 0.8133 0.8362; neighbours 4 N at 1.70–1.98 Å, 1 Cl at 3.04 Å
N ×2 at 0.6127 0.7243 0.3978; neighbours 1 Cl at 1.65 Å, 1 Rh at 1.90 Å
N ×2 at 0.8864 0.7746 0.8981; neighbours 1 Cl at 1.65 Å, 1 Rh at 1.90 Å
N ×2 at 0.9327 0.3684 0.5699; neighbours 1 Cl at 1.58 Å, 1 Rh at 1.98 Å
N ×2 at 0.5680 0.1324 0.0696; neighbours 1 Cl at 1.58 Å, 1 Rh at 1.98 Å
N ×2 at 0.0114 0.9270 0.5849; neighbours 2 Cl at 1.68–1.71 Å
N ×2 at 0.4886 0.5737 0.0853; neighbours 2 Cl at 1.68–1.71 Å
N ×2 at 0.2413 0.8499 0.2795; neighbours 1 Rh at 1.70 Å
N ×2 at 0.2564 0.6472 0.7799; neighbours 1 Rh at 1.70 Å
N ×2 at 0.3363 0.5166 0.2744; neighbours 1 Rh at 1.71 Å
N ×2 at 0.1620 0.9806 0.7746; neighbours 1 Rh at 1.70 Å
Cl ×2 at 0.2101 0.4268 0.5934; neighbours 2 N at 1.58–1.65 Å, 1 Rh at 3.04 Å
Cl ×2 at 0.2909 0.0741 0.0932; neighbours 2 N at 1.58–1.65 Å, 1 Rh at 3.04 Å
Cl ×2 at 0.6921 0.1173 0.4221; neighbours 1 N at 1.68 Å
Cl ×2 at 0.8080 0.3819 0.9220; neighbours 1 N at 1.68 Å
Cl ×2 at 0.8354 0.7643 0.6255; neighbours 1 N at 1.71 Å
Cl ×2 at 0.6647 0.7368 0.1261; neighbours 1 N at 1.71 Å
Volume 173.4 Å³ per formula unit, formation energy 1.733 eV/atom

Ca2V3O8
Space group C2/m (No. 12), 26 atoms in the conventional cell
Cell: a = 11.144 Å, b = 6.142 Å, c = 4.854 Å, β = 111.27 °
Ca ×4 at 0.7252 0.0000 0.1598; neighbours 6 O at 2.29–2.41 Å
V ×2 at 0.5000 0.5000 0.0000; neighbours 6 O at 1.83–1.98 Å
V ×4 at 0.5000 0.2277 0.5000; neighbours 6 O at 1.84–2.17 Å, 1 V at 2.80 Å
O ×4 at 0.8961 0.5000 0.5460; neighbours 2 V at 1.88 Å, 1 Ca at 2.30 Å
O ×4 at 0.9004 0.0000 0.6069; neighbours 3 V at 1.83–2.17 Å, 1 Ca at 2.33 Å
O ×8 at 0.6039 0.7193 0.8866; neighbours 2 V at 1.84–1.98 Å, 2 Ca at 2.29–2.41 Å
Volume 154.8 Å³ per formula unit, formation energy -2.856 eV/atom